Crystal structure (calculated, from a machine-learned potential, ±0.03 eV per atom)

SnP2O7
Space group P2_1/c (No. 14), 40 atoms in the conventional cell
Cell: a = 8.632 Å, b = 5.058 Å, c = 13.474 Å, β = 114.80 °
Sn ×4 at 0.7335 0.7457 0.4733; neighbours 6 O at 2.00–2.03 Å
P ×4 at 0.3164 0.7411 0.3815; neighbours 4 O at 1.50–1.58 Å
P ×4 at 0.8390 0.2446 0.3609; neighbours 4 O at 1.50–1.58 Å
O ×4 at 0.2490 0.9145 0.4451; neighbours 1 P at 1.50 Å, 1 Sn at 2.01 Å
O ×4 at 0.3211 0.4536 0.4149; neighbours 1 P at 1.52 Å, 1 Sn at 2.03 Å
O ×4 at 0.0202 0.3235 0.4298; neighbours 1 P at 1.50 Å, 1 Sn at 2.00 Å
O ×4 at 0.7985 0.9572 0.3702; neighbours 1 P at 1.51 Å, 1 Sn at 2.01 Å
O ×4 at 0.4851 0.8271 0.3831; neighbours 1 P at 1.51 Å, 1 Sn at 2.01 Å
O ×4 at 0.7141 0.4312 0.3771; neighbours 1 P at 1.52 Å, 1 Sn at 2.01 Å
O ×4 at 0.1783 0.7757 0.2601; neighbours 2 P at 1.58 Å
Volume 133.5 Å³ per formula unit, formation energy -23.63 eV per formula unit